Relaxed crystal structures (computed, from a machine-learned potential, ±0.03 eV per atom)

### RbKTi4P6O24
Space group R-3 (No. 148), 108 atoms in the conventional cell
Cell: a = 8.258 Å, c = 23.245 Å
K ×3 at 0.6667 0.3333 0.3333
Rb ×3 at 0.3333 0.6667 0.1667
Ti ×6 at 0.3333 0.6667 0.0149
Ti ×6 at 0.6667 0.3333 0.1844
P ×18 at 0.2827 0.0008 0.2508
O ×18 at 0.7929 0.8351 0.1962
O ×18 at 0.8051 0.5496 0.0339
O ×18 at 0.5455 0.7267 0.2697
O ×18 at 0.0024 0.8167 0.0967
Volume 457.6 Å³ per formula unit, formation energy -102.43 eV per formula unit

### RbK7Ti8P8O40
Space group P1 (No. 1), 64 atoms in the conventional cell
Cell: a = 6.382 Å, b = 10.575 Å, c = 12.794 Å, α = 89.99 °, β = 89.81 °, γ = 90.00 °
K: neighbours 8 to 9 O at 2.67–3.55 Å
Rb: neighbours 11 O at 2.77–3.74 Å
Ti: neighbours 6 O at 1.72–2.15 Å
P: neighbours 4 O at 1.52–1.55 Å
O: neighbours 0 to 1 P at 1.52–1.55 Å, 1 to 2 Ti at 1.72–2.15 Å, 0 to 2 K at 2.67–3.55 Å, 0 to 1 Rb at 2.77–3.74 Å
Volume 863.5 Å³ per formula unit, formation energy -186.09 eV per formula unit

### K2PSO8
Space group P-1 (No. 2), 24 atoms in the conventional cell
Cell: a = 7.076 Å, b = 7.202 Å, c = 7.619 Å, α = 89.00 °, β = 89.33 °, γ = 79.05 °
K ×2 at 0.8947 0.7655 0.3433
K ×2 at 0.4178 0.2833 0.1319
P ×2 at 0.3886 0.8047 0.3487
S ×2 at 0.9081 0.3209 0.1762
O ×2 at 0.4974 0.8845 0.2010
O ×2 at 0.0223 0.3633 0.3209
O ×2 at 0.3197 0.6532 0.2405
O ×2 at 0.8492 0.1315 0.1939
O ×2 at 0.2245 0.9416 0.4365
O ×2 at 0.7448 0.4695 0.1407
O ×2 at 0.5009 0.7388 0.5144
O ×2 at 0.0315 0.2625 0.0181
Volume 190.6 Å³ per formula unit, formation energy -19.38 eV per formula unit

### KSb2PO8
Space group C2/c (No. 15), 96 atoms in the conventional cell
Cell: a = 12.220 Å, b = 7.061 Å, c = 14.970 Å, β = 95.74 °
K ×8 at 0.4729 0.6201 0.1163
Sb ×8 at 0.2518 0.8731 0.2468
Sb ×8 at 0.6769 0.8686 0.9369
P ×8 at 0.3986 0.1132 0.3943
O ×8 at 0.6771 0.0785 0.0321
O ×8 at 0.6652 0.9222 0.3547
O ×8 at 0.6280 0.3019 0.1539
O ×8 at 0.3390 0.3198 0.1580
O ×8 at 0.3887 0.9495 0.3263
O ×8 at 0.3336 0.3324 0.9711
O ×8 at 0.8159 0.8780 0.7530
O ×8 at 0.4851 0.8672 0.5609
Volume 160.6 Å³ per formula unit, formation energy -24.29 eV per formula unit

* * *

Relaxed crystal structure (±3 kJ/mol per atom)

KSbP2O8
Space group R-3 (No. 148), 36 atoms in the conventional cell
Cell: a = 4.736 Å, c = 25.105 Å
K ×3 at 0.6667 0.3333 0.8333; neighbours 12 O at 2.90–3.50 Å
Sb ×3 at 0.3333 0.6667 0.6667; neighbours 6 O at 1.94 Å
P ×6 at 0.0000 0.0000 0.7360; neighbours 4 O at 1.47–1.56 Å
O ×6 at 0.0000 0.0000 0.7946; neighbours 1 P at 1.47 Å, 3 K at 2.90 Å
O ×18 at 0.6831 0.9740 0.7126; neighbours 1 P at 1.56 Å, 1 Sb at 1.94 Å, 1 K at 3.50 Å
Volume 162.6 Å³ per formula unit, formation energy -2643 kJ/mol